Crystal structures (computed, from a machine-learned potential, ±3 kJ/mol per atom)

### FePS3
Space group C2/m (No. 12), 20 atoms in the conventional cell
Cell: a = 5.933 Å, b = 10.283 Å, c = 6.701 Å, β = 107.08 °
Fe ×4 at 0.0000 0.3327 0.0000; neighbours 6 S at 2.53 Å
P ×4 at 0.5568 0.5000 0.1696; neighbours 3 S at 2.03 Å, 1 P at 2.17 Å
S ×4 at 0.2502 0.5000 0.2463; neighbours 1 P at 2.03 Å, 2 Fe at 2.54 Å
S ×8 at 0.2479 0.1657 0.2472; neighbours 1 P at 2.03 Å, 2 Fe at 2.53 Å
Volume 97.7 Å³ per formula unit, formation energy -216 kJ/mol

### Yb4SmS5
Space group R-3m (No. 166), 30 atoms in the conventional cell
Cell: a = 4.010 Å, c = 49.178 Å
Yb ×6 at 0.0000 0.0000 0.0993; neighbours 6 S at 2.81–2.83 Å
Yb ×6 at 0.6667 0.3333 0.0332; neighbours 6 S at 2.83 Å
Sm ×3 at 0.3333 0.6667 0.1667; neighbours 6 S at 2.88 Å
S ×6 at 0.3333 0.6667 0.2671; neighbours 6 Yb at 2.83 Å
S ×3 at 0.0000 0.0000 0.0000; neighbours 6 Yb at 2.83 Å
S ×6 at 0.0000 0.0000 0.2015; neighbours 3 Yb at 2.81 Å, 3 Sm at 2.88 Å
Volume 228.3 Å³ per formula unit, formation energy -2299 kJ/mol
Same arrangement of atoms: Na5BrCl4, Ti5CN4

### TiSe
Space group R-3m (No. 166), 24 atoms in the conventional cell
Cell: a = 3.551 Å, c = 38.821 Å
Ti ×3 at 0.6667 0.3333 0.3333; neighbours 6 Se at 2.61 Å
Ti ×3 at 0.3333 0.6667 0.1667; neighbours 6 Se at 2.61 Å
Ti ×6 at 0.6667 0.3333 0.2496; neighbours 6 Se at 2.61 Å
Se ×6 at 0.6667 0.3333 0.1253; neighbours 6 Ti at 2.61 Å
Se ×6 at 0.3333 0.6667 0.2915; neighbours 6 Ti at 2.61 Å
Volume 35.3 Å³ per formula unit, formation energy -222 kJ/mol